# Polymorphs of K4MgV6O16 (calculated, ±17 kJ/mol)

1) P1, 438.6 Å³ per formula unit, relative energy 66.1 kJ/mol
   K: 6 to 7 O at 2.63–3.34 Å
   Mg: 5 O at 1.91–2.07 Å
   V: 4 to 5 O at 1.63–2.06 Å
   O: 1 to 2 V at 1.63–2.06 Å, 0 to 1 Mg at 1.91–2.07 Å, 0 to 3 K at 2.63–3.34 Å

2) P1, 405.8 Å³ per formula unit, relative energy 0.0 kJ/mol
   K: 9 O at 2.59–3.51 Å
   Mg: 5 O at 1.98–2.07 Å
   V: 4 to 5 O at 1.62–1.99 Å
   O: 1 to 2 V at 1.62–1.99 Å, 1 to 3 K at 2.59–3.51 Å, 0 to 1 Mg at 1.98–2.07 Å

3) P1, 415.6 Å³ per formula unit, relative energy 17.5 kJ/mol
   K: 8 to 10 O at 2.59–3.54 Å
   Mg: 5 O at 1.93–2.12 Å
   V: 4 to 5 O at 1.62–1.99 Å
   O: 1 to 2 V at 1.62–1.99 Å, 1 to 4 K at 2.59–3.54 Å, 0 to 1 Mg at 1.93–2.12 Å

4) P1, 405.2 Å³ per formula unit, relative energy 121.9 kJ/mol
   K: 7 to 8 O at 2.56–3.40 Å
   Mg: 5 O at 1.97–2.28 Å
   V: 4 to 5 O at 1.62–2.00 Å
   O: 1 to 2 V at 1.62–2.00 Å, 0 to 3 K at 2.56–3.40 Å, 0 to 1 Mg at 1.97–2.28 Å

---

# Polymorphs of K4NaCl5 (±1.5 kcal/mol)

1) I4/m, 285.4 Å³ per formula unit, energy above the lowest 1.1 kcal/mol
   K: 6 Cl at 3.03–3.18 Å
   Na: 6 Cl at 2.88–3.07 Å
   Cl: 1 Na at 2.88 Å, 5 K at 3.07–3.18 Å
   Cl: 4 K at 3.03 Å, 2 Na at 3.07 Å
2) C2/m, 284.1 Å³ per formula unit, energy above the lowest 0.7 kcal/mol
   K: 6 Cl at 3.06–3.15 Å
   K: 6 Cl at 3.06–3.13 Å
   Na: 6 Cl at 2.91–2.93 Å
   Cl: 6 K at 3.08 Å
   Cl: 2 Na at 2.91 Å, 4 K at 3.06–3.13 Å
   Cl: 1 Na at 2.93 Å, 5 K at 3.06–3.15 Å
3) R-3m, 283.8 Å³ per formula unit, energy above the lowest 0.0 kcal/mol
   K: 6 Cl at 3.09 Å
   K: 6 Cl at 3.09 Å
   Na: 6 Cl at 2.90 Å
   Cl: 3 Na at 2.90 Å, 3 K at 3.10 Å
   Cl: 6 K at 3.09 Å
   Cl: 6 K at 3.09 Å

---

# Polymorphs of K4Nb2Si8O23 (±6 kcal/mol)

a) P-1, 525.3 Å³ per formula unit, energy above the lowest 1.0 kcal/mol
   K: 9 to 11 O at 2.71–3.53 Å
   Nb: 6 O at 1.76–2.20 Å
   Si: 4 O at 1.58–1.64 Å
   O: 0 to 2 Si at 1.58–1.64 Å, 0 to 3 K at 2.71–3.53 Å, 0 to 1 Nb at 1.76–2.20 Å

b) P-1, 520.5 Å³ per formula unit, energy above the lowest 0.0 kcal/mol
   K: 8 to 11 O at 2.68–3.54 Å
   Nb: 6 O at 1.76–2.21 Å
   Si: 4 O at 1.57–1.64 Å
   O: 0 to 2 Si at 1.57–1.64 Å, 0 to 1 Nb at 1.76–2.21 Å, 1 to 3 K at 2.68–3.54 Å